## Relaxed crystal structures (computed, from a machine-learned potential, ±0.05 eV per atom)

### La2Al2Ge
Space group Cmcm (No. 63), 20 atoms in the conventional cell
Cell: a = 4.145 Å, b = 26.900 Å, c = 4.544 Å
La ×4; neighbours 5 Ge at 3.18–3.26 Å, 2 Al at 3.24 Å, 10 La at 3.93–4.54 Å
La ×4; neighbours 10 Al at 3.29–3.37 Å, 2 Ge at 3.51 Å, 8 La at 4.05–4.63 Å
Al ×4; neighbours 2 Ge at 2.56 Å, 1 Al at 2.57 Å, 6 La at 3.24–3.29 Å
Al ×4; neighbours 3 Al at 2.57–2.59 Å, 6 La at 3.36–3.37 Å
Ge ×4; neighbours 2 Al at 2.56 Å, 7 La at 3.18–3.51 Å
Volume 126.7 Å³ per formula unit, formation energy -3.63 eV per formula unit

---

### LiAlGe
Space group F-43m (No. 216), 12 atoms in the conventional cell
Cell: a = 5.957 Å
Li ×4; neighbours 4 Ge at 2.58 Å, 6 Al at 2.98 Å
Al ×4; neighbours 4 Ge at 2.58 Å, 6 Li at 2.98 Å
Ge ×4; neighbours 4 Li at 2.58 Å, 4 Al at 2.58 Å
Volume 52.9 Å³ per formula unit, formation energy -1.02 eV per formula unit
Same arrangement of atoms: NaScSn, VFeSb, ScAgSi, MnPdSb

---

### LiAl2Ge
Space group Fm-3m (No. 225), 16 atoms in the conventional cell
Cell: a = 6.474 Å
Li ×4; neighbours 8 Al at 2.80 Å
Al ×8; neighbours 4 Ge at 2.80 Å, 4 Li at 2.80 Å
Ge ×4; neighbours 8 Al at 2.80 Å
Volume 67.8 Å³ per formula unit, formation energy 0.43 eV per formula unit